# Relaxed crystal structures (computed, ±0.05 eV per atom)

TbPdGa
Space group Pnma (No. 62), 12 atoms in the conventional cell
Cell: a = 6.901 Å, b = 4.426 Å, c = 7.571 Å
Tb ×4 at 0.4820 0.7500 0.1970; neighbours 6 Pd at 2.88–3.44 Å, 6 Ga at 3.06–3.21 Å, 6 Tb at 3.54–4.43 Å
Ga ×4 at 0.8269 0.7500 0.9241; neighbours 4 Pd at 2.59–2.70 Å, 6 Tb at 3.06–3.21 Å
Pd ×4 at 0.7828 0.2500 0.0976; neighbours 4 Ga at 2.59–2.70 Å, 6 Tb at 2.88–3.44 Å
Volume 57.8 Å³ per formula unit, formation energy -2.88 eV per formula unit

SrZrSe3
Space group Pnma (No. 62), 20 atoms in the conventional cell
Cell: a = 8.882 Å, b = 3.944 Å, c = 14.438 Å
Sr ×4 at 0.5625 0.7500 0.8224; neighbours 9 Se at 3.17–3.83 Å
Zr ×4 at 0.8297 0.7500 0.0578; neighbours 6 Se at 2.57–2.74 Å
Se ×4 at 0.9792 0.7500 0.8917; neighbours 3 Zr at 2.70–2.74 Å, 2 Sr at 3.18–3.83 Å
Se ×4 at 0.8405 0.7500 0.4868; neighbours 2 Zr at 2.69 Å, 3 Sr at 3.20–3.39 Å
Se ×4 at 0.7082 0.7500 0.2192; neighbours 1 Zr at 2.57 Å, 4 Sr at 3.17–3.20 Å
Volume 126.4 Å³ per formula unit, formation energy -9.30 eV per formula unit

# Relaxed crystal structures (±1.2 kcal/mol per atom)

Ho3CrS6
Space group Pnnm (No. 58), 40 atoms in the conventional cell
Cell: a = 13.156 Å, b = 15.800 Å, c = 3.732 Å
Ho ×4 at 0.0492 0.2800 0.0000; neighbours 8 S at 2.74–2.89 Å
Ho ×4 at 0.2576 0.0991 0.0000; neighbours 9 S at 2.72–3.64 Å
Ho ×4 at 0.8193 0.1474 0.0000; neighbours 7 S at 2.68–2.83 Å
Cr ×2 at 0.5000 0.5000 0.0000; neighbours 6 S at 2.41–2.45 Å
Cr ×2 at 0.5000 0.0000 0.0000; neighbours 6 S at 2.33–2.47 Å
S ×4 at 0.6211 0.1079 0.0000; neighbours 1 Cr at 2.33 Å, 4 Ho at 2.68–3.64 Å
S ×4 at 0.6884 0.2893 0.0000; neighbours 5 Ho at 2.72–2.83 Å
S ×4 at 0.6814 0.5200 0.0000; neighbours 1 Cr at 2.41 Å, 4 Ho at 2.75–2.83 Å
S ×4 at 0.0223 0.0986 0.0000; neighbours 2 Cr at 2.45 Å, 3 Ho at 2.78–3.09 Å
S ×4 at 0.6037 0.7536 0.0000; neighbours 5 Ho at 2.71–2.96 Å
S ×4 at 0.9171 0.4240 0.0000; neighbours 2 Cr at 2.47 Å, 3 Ho at 2.83–2.86 Å
Volume 193.9 Å³ per formula unit, formation energy -471 kcal/mol

Sc7Cr5Ge9
Space group Fmmm (No. 69), 168 atoms in the conventional cell
Cell: a = 13.966 Å, b = 14.029 Å, c = 14.076 Å
Sc ×8 at 0.0000 0.3363 0.5000; neighbours 7 Ge at 2.84–3.14 Å, 6 Cr at 2.87–3.32 Å, 4 Sc at 3.26 Å
Sc ×32 at 0.1276 0.1884 0.3739; neighbours 7 Ge at 2.59–2.98 Å, 3 Cr at 3.07–3.28 Å, 7 Sc at 3.26–3.89 Å
Sc ×8 at 0.5000 0.0000 0.1786; neighbours 7 Ge at 2.61–2.97 Å, 6 Sc at 3.27–3.55 Å, 4 Cr at 3.46 Å
Sc ×8 at 0.1790 0.0000 0.5000; neighbours 6 Ge at 2.62–2.96 Å, 5 Cr at 2.76–3.48 Å, 6 Sc at 3.26–3.55 Å
Cr ×32 at 0.1604 0.4017 0.3387; neighbours 6 Ge at 2.52–2.77 Å, 2 Cr at 2.71–2.76 Å, 6 Sc at 3.07–3.48 Å
Cr ×8 at 0.3770 0.0000 0.5000; neighbours 4 Ge at 2.46–2.56 Å, 5 Cr at 2.71–3.44 Å, 3 Sc at 2.76–2.87 Å
Ge ×16 at 0.8129 0.0000 0.3139; neighbours 1 Ge at 2.52 Å, 4 Cr at 2.56–2.58 Å, 4 Sc at 2.61–2.90 Å
Ge ×8 at 0.5000 0.1124 0.0000; neighbours 9 Sc at 2.73–3.14 Å
Ge ×8 at 0.2500 0.2500 0.2500; neighbours 4 Sc at 2.59 Å, 4 Cr at 2.77 Å
Ge ×16 at 0.5000 0.8305 0.2920; neighbours 2 Cr at 2.54 Å, 2 Ge at 2.55–2.65 Å, 6 Sc at 2.86–2.95 Å
Ge ×16 at 0.7969 0.8357 0.0000; neighbours 3 Cr at 2.52–2.56 Å, 1 Ge at 2.74 Å, 6 Sc at 2.83–2.98 Å
Ge ×8 at 0.5000 0.0000 0.3750; neighbours 6 Cr at 2.46–2.68 Å, 2 Ge at 2.65 Å, 3 Sc at 2.76–2.89 Å
Volume 344.7 Å³ per formula unit, formation energy -295 kcal/mol

VCl4
Space group P2/c (No. 13), 20 atoms in the conventional cell
Cell: a = 9.666 Å, b = 5.741 Å, c = 10.498 Å, β = 118.31 °
V ×4 at 0.7986 0.1461 0.1226; neighbours 5 Cl at 2.10–2.37 Å
Cl ×4 at 0.0408 0.2482 0.1311; neighbours 2 V at 2.37 Å
Cl ×4 at 0.7939 0.7796 0.1159; neighbours 1 V at 2.10 Å
Cl ×4 at 0.6902 0.2603 0.8991; neighbours 1 V at 2.17 Å
Cl ×4 at 0.6037 0.2524 0.1569; neighbours 1 V at 2.17 Å
Volume 128.2 Å³ per formula unit, formation energy -139 kcal/mol

Tl4Nb2Se11
Space group P-1 (No. 2), 34 atoms in the conventional cell
Cell: a = 7.927 Å, b = 9.062 Å, c = 13.609 Å, α = 72.67 °, β = 89.19 °, γ = 85.81 °
Nb ×2 at 0.8815 0.6324 0.6973; neighbours 7 Se at 2.45–2.81 Å
Nb ×2 at 0.6621 0.8938 0.8122; neighbours 7 Se at 2.42–2.84 Å
Tl ×2 at 0.4906 0.7184 0.1150; neighbours 9 Se at 3.12–3.66 Å
Tl ×2 at 0.2445 0.4164 0.5788; neighbours 8 Se at 3.01–3.81 Å
Tl ×2 at 0.2156 0.9765 0.5722; neighbours 6 Se at 3.03–3.31 Å
Tl ×2 at 0.9435 0.2380 0.0173; neighbours 8 Se at 3.04–3.51 Å
Se ×2 at 0.9522 0.3364 0.7537; neighbours 1 Se at 2.36 Å, 1 Nb at 2.58 Å, 2 Tl at 3.26–3.43 Å
Se ×2 at 0.3920 0.0786 0.7534; neighbours 1 Se at 2.36 Å, 1 Nb at 2.60 Å, 3 Tl at 3.12–3.41 Å
Se ×2 at 0.6057 0.8192 0.6278; neighbours 1 Se at 2.36 Å, 2 Nb at 2.66–2.84 Å, 2 Tl at 3.18–3.31 Å
Se ×2 at 0.4526 0.6853 0.8823; neighbours 1 Se at 2.35 Å, 1 Nb at 2.56 Å, 3 Tl at 3.29–3.64 Å
Se ×2 at 0.6450 0.1525 0.6641; neighbours 1 Se at 2.36 Å, 1 Nb at 2.59 Å, 2 Tl at 3.66–3.81 Å
Se ×2 at 0.7398 0.5952 0.8931; neighbours 1 Se at 2.35 Å, 2 Nb at 2.63–2.81 Å, 3 Tl at 3.44–3.52 Å
Se ×2 at 0.4024 0.4485 0.3494; neighbours 1 Se at 2.36 Å, 1 Nb at 2.56 Å, 3 Tl at 3.29–3.49 Å
Se ×2 at 0.7281 0.9635 0.9648; neighbours 1 Nb at 2.42 Å, 4 Tl at 3.04–3.37 Å
Se ×2 at 0.8694 0.5121 0.1847; neighbours 1 Se at 2.36 Å, 1 Nb at 2.58 Å, 3 Tl at 3.40–3.56 Å
Se ×2 at 0.9758 0.8739 0.7508; neighbours 2 Nb at 2.62–2.66 Å, 2 Tl at 3.03–3.07 Å
Se ×2 at 0.0207 0.7131 0.5300; neighbours 1 Nb at 2.45 Å, 4 Tl at 3.01–3.21 Å
Volume 465.3 Å³ per formula unit, formation energy -200 kcal/mol

Li3Fe2C2P2O14
Space group Pc (No. 7), 46 atoms in the conventional cell
Cell: a = 9.254 Å, b = 6.344 Å, c = 10.029 Å, β = 117.87 °
Li ×2 at 0.8853 0.4989 0.5291; neighbours 4 O at 1.95–2.09 Å
Li ×2 at 0.2937 0.1674 0.7669; neighbours 4 O at 1.89–2.15 Å
Li ×2 at 0.0888 0.0178 0.9422; neighbours 4 O at 1.90–2.19 Å
Fe ×2 at 0.6749 0.9979 0.9436; neighbours 6 O at 1.92–2.11 Å
Fe ×2 at 0.3303 0.4893 0.5632; neighbours 6 O at 1.84–2.11 Å
P ×2 at 0.5766 0.4923 0.9225; neighbours 4 O at 1.51–1.55 Å
P ×2 at 0.4168 0.9907 0.5789; neighbours 4 O at 1.50–1.56 Å
C ×2 at 0.9561 0.0317 0.6458; neighbours 3 O at 1.26–1.31 Å
C ×2 at 0.0538 0.5048 0.8552; neighbours 3 O at 1.22–1.33 Å
O ×2 at 0.9257 0.9838 0.0053; neighbours 1 C at 1.31 Å, 1 Li at 1.90 Å, 1 Fe at 2.11 Å
O ×2 at 0.9257 0.5020 0.7385; neighbours 1 C at 1.22 Å, 1 Li at 1.95 Å
O ×2 at 0.8299 0.0225 0.6665; neighbours 1 C at 1.28 Å, 1 Fe at 2.02 Å
O ×2 at 0.6954 0.3097 0.9584; neighbours 1 P at 1.52 Å, 1 Li at 1.97 Å, 1 Fe at 1.99 Å
O ×2 at 0.6738 0.6857 0.9257; neighbours 1 P at 1.51 Å, 1 Fe at 1.99 Å, 1 Li at 2.09 Å
O ×2 at 0.5674 0.0155 0.7277; neighbours 1 P at 1.50 Å, 1 Fe at 1.92 Å
O ×2 at 0.5180 0.4880 0.5433; neighbours 1 P at 1.55 Å, 1 Fe at 1.84 Å
O ×2 at 0.4607 0.0163 0.9490; neighbours 1 P at 1.54 Å, 1 Li at 2.00 Å, 1 Fe at 2.01 Å
O ×2 at 0.4212 0.4531 0.7716; neighbours 1 P at 1.54 Å, 1 Fe at 1.87 Å, 1 Li at 2.15 Å
O ×2 at 0.3118 0.7961 0.5690; neighbours 1 P at 1.55 Å, 1 Fe at 1.96 Å, 1 Li at 2.19 Å
O ×2 at 0.2935 0.1712 0.5571; neighbours 1 P at 1.56 Å, 1 Fe at 2.04 Å, 2 Li at 2.08–2.10 Å
O ×2 at 0.1961 0.5075 0.8528; neighbours 1 C at 1.33 Å, 1 Fe at 1.88 Å
O ×2 at 0.0983 0.0563 0.7534; neighbours 1 C at 1.26 Å, 2 Li at 1.89–1.95 Å
O ×2 at 0.0772 0.4949 0.4926; neighbours 1 C at 1.29 Å, 1 Li at 1.97 Å, 1 Fe at 2.11 Å
Volume 260.2 Å³ per formula unit, formation energy -1062 kcal/mol

AgCuH3As2O8
Space group P2_1/c (No. 14), 60 atoms in the conventional cell
Cell: a = 9.119 Å, b = 7.674 Å, c = 9.640 Å, β = 103.68 °
Cu ×4 at 0.9051 0.8220 0.9916; neighbours 5 O at 1.92–2.33 Å
Ag ×4 at 0.7249 0.2493 0.9740; neighbours 6 O at 2.40–2.64 Å
As ×4 at 0.9690 0.4899 0.7937; neighbours 4 O at 1.65–1.74 Å
As ×4 at 0.4313 0.3018 0.6808; neighbours 4 O at 1.66–1.72 Å
H ×4 at 0.4215 0.0310 0.8492; neighbours 1 O at 1.00 Å
H ×4 at 0.7907 0.0029 0.7305; neighbours 1 O at 0.99 Å
H ×4 at 0.4296 0.3509 0.9838; neighbours 1 O at 0.99 Å
O ×4 at 0.8375 0.0252 0.6499; neighbours 1 H at 0.99 Å, 1 As at 1.74 Å, 1 Ag at 2.47 Å
O ×4 at 0.7163 0.9340 0.8770; neighbours 1 As at 1.67 Å, 1 Cu at 2.01 Å, 1 Ag at 2.59 Å
O ×4 at 0.8736 0.6555 0.8385; neighbours 1 As at 1.65 Å, 1 Cu at 1.92 Å
O ×4 at 0.5905 0.4013 0.6531; neighbours 1 H at 1.00 Å, 1 As at 1.72 Å, 1 Ag at 2.61 Å
O ×4 at 0.4259 0.1155 0.5826; neighbours 1 H at 0.99 Å, 1 As at 1.71 Å
O ×4 at 0.9282 0.4711 0.6148; neighbours 1 As at 1.68 Å, 2 Cu at 1.96–2.33 Å, 1 Ag at 2.64 Å
O ×4 at 0.4594 0.2362 0.8486; neighbours 1 As at 1.66 Å, 1 Ag at 2.44 Å
O ×4 at 0.9377 0.3045 0.8742; neighbours 1 As at 1.68 Å, 1 Cu at 1.95 Å, 1 Ag at 2.40 Å
Volume 163.9 Å³ per formula unit, formation energy -405 kcal/mol

TlI
Space group Pm-3m (No. 221), 2 atoms in the conventional cell
Cell: a = 4.142 Å
Tl ×1 at 0.5000 0.5000 0.5000; neighbours 8 I at 3.59 Å
I ×1 at 0.0000 0.0000 0.0000; neighbours 8 Tl at 3.59 Å
Volume 71.1 Å³ per formula unit, formation energy -29 kcal/mol
Same arrangement of atoms: AgBr, TlSb

NaZn3TaS6O24
Space group P3 (No. 143), 105 atoms in the conventional cell
Cell: a = 8.382 Å, c = 22.468 Å
Na ×1 at 0.0000 0.0000 0.0081; neighbours 6 O at 2.44–2.58 Å
Na ×1 at 0.6667 0.3333 0.8393; neighbours 6 O at 2.48–2.68 Å
Na ×1 at 0.6667 0.3333 0.3289; neighbours 6 O at 2.38–2.60 Å
Ta ×1 at 0.0000 0.0000 0.6541; neighbours 6 O at 1.92–1.98 Å
Ta ×1 at 0.3333 0.6667 0.0198; neighbours 6 O at 1.89–2.01 Å
Ta ×1 at 0.3333 0.6667 0.5119; neighbours 6 O at 1.87–2.07 Å
Zn ×1 at 0.0000 0.0000 0.3424; neighbours 6 O at 2.00–2.22 Å
Zn ×1 at 0.0000 0.0000 0.8601; neighbours 6 O at 2.05 Å
Zn ×1 at 0.0000 0.0000 0.1611; neighbours 6 O at 1.96–2.23 Å
Zn ×1 at 0.6667 0.3333 0.6846; neighbours 6 O at 2.06 Å
Zn ×1 at 0.6667 0.3333 0.1929; neighbours 6 O at 2.04–2.13 Å
Zn ×1 at 0.6667 0.3333 0.9864; neighbours 6 O at 2.02–2.14 Å
Zn ×1 at 0.6667 0.3333 0.4760; neighbours 6 O at 2.03–2.10 Å
Zn ×1 at 0.3333 0.6667 0.2996; neighbours 6 O at 1.97–2.21 Å
Zn ×1 at 0.3333 0.6667 0.8115; neighbours 6 O at 2.05–2.09 Å
S ×3 at 0.3030 0.0124 0.2522; neighbours 4 O at 1.46 Å
S ×3 at 0.3014 0.2926 0.7552; neighbours 4 O at 1.44–1.55 Å
S ×3 at 0.9577 0.3402 0.5842; neighbours 4 O at 1.43–1.51 Å
S ×3 at 0.9489 0.6305 0.0823; neighbours 4 O at 1.42–1.56 Å
S ×3 at 0.6268 0.6641 0.9146; neighbours 4 O at 1.45–1.51 Å
S ×3 at 0.6252 0.9636 0.4091; neighbours 4 O at 1.43–1.61 Å
O ×3 at 0.2413 0.0818 0.3024; neighbours 1 S at 1.48 Å, 1 Zn at 2.00 Å
O ×3 at 0.2067 0.1978 0.8085; neighbours 1 S at 1.44 Å, 1 Zn at 2.05 Å
O ×3 at 0.7935 0.9576 0.7028; neighbours 1 S at 1.55 Å, 1 Ta at 1.92 Å
O ×3 at 0.8055 0.7701 0.1956; neighbours 1 S at 1.47 Å, 1 Zn at 1.96 Å
O ×3 at 0.8990 0.4096 0.6333; neighbours 1 S at 1.44 Å, 1 Zn at 2.07 Å
O ×3 at 0.8781 0.5161 0.1335; neighbours 1 S at 1.42 Å, 1 Zn at 2.13 Å
O ×3 at 0.4293 0.2545 0.0309; neighbours 1 S at 1.46 Å, 1 Zn at 2.02 Å
O ×3 at 0.4486 0.1520 0.5314; neighbours 1 S at 1.43 Å, 1 Zn at 2.10 Å
O ×3 at 0.5415 0.7156 0.9645; neighbours 1 S at 1.51 Å, 1 Ta at 2.01 Å
O ×3 at 0.5181 0.8655 0.4695; neighbours 1 S at 1.61 Å, 1 Ta at 1.87 Å
O ×3 at 0.1079 0.5933 0.3643; neighbours 1 S at 1.43 Å, 1 Zn at 2.21 Å
O ×3 at 0.1277 0.4544 0.8588; neighbours 1 S at 1.45 Å, 1 Zn at 2.05 Å
O ×3 at 0.0820 0.8503 0.4056; neighbours 1 S at 1.43 Å, 1 Zn at 2.22 Å
O ×3 at 0.9759 0.1769 0.9177; neighbours 1 S at 1.46 Å, 1 Zn at 2.05 Å, 1 Na at 2.58 Å
O ×3 at 0.9553 0.1659 0.6033; neighbours 1 S at 1.51 Å, 1 Ta at 1.98 Å
O ×3 at 0.0250 0.8260 0.0910; neighbours 1 S at 1.44 Å, 1 Zn at 2.23 Å, 1 Na at 2.44 Å
O ×3 at 0.7434 0.1948 0.7432; neighbours 1 S at 1.46 Å, 1 Zn at 2.06 Å, 1 Na at 2.68 Å
O ×3 at 0.6184 0.4942 0.2500; neighbours 1 S at 1.48 Å, 1 Zn at 2.04 Å, 1 Na at 2.38 Å
O ×3 at 0.5929 0.4773 0.9236; neighbours 1 S at 1.46 Å, 1 Zn at 2.14 Å, 1 Na at 2.48 Å
O ×3 at 0.6933 0.1581 0.4202; neighbours 1 S at 1.45 Å, 1 Zn at 2.03 Å, 1 Na at 2.60 Å
O ×3 at 0.3890 0.5065 0.0628; neighbours 1 S at 1.56 Å, 1 Ta at 1.89 Å
O ×3 at 0.3175 0.8455 0.5719; neighbours 1 S at 1.48 Å, 1 Ta at 2.07 Å
O ×3 at 0.2442 0.8176 0.2603; neighbours 1 S at 1.46 Å, 1 Zn at 1.97 Å
O ×3 at 0.3588 0.4853 0.7540; neighbours 1 S at 1.44 Å, 1 Zn at 2.09 Å
Volume 455.7 Å³ per formula unit, formation energy -1452 kcal/mol